# Relaxed crystal structures (calculated, machine-learned potential, ±0.05 eV/atom)

### BaH2S4O6
Space group P2_1/c (No. 14), 52 atoms in the conventional cell
Cell: a = 5.647 Å, b = 9.244 Å, c = 17.424 Å, β = 99.54 °
Ba ×4 at 0.8485 0.9111 0.6488; neighbours 6 O at 2.63–2.69 Å, 1 H at 3.07 Å
H ×4 at 0.0159 0.0807 0.8197
H ×4 at 0.2456 0.0869 0.5916; neighbours 1 Ba at 3.07 Å
S ×4 at 0.7585 0.4063 0.5618; neighbours 2 S at 2.02–2.11 Å
S ×4 at 0.5564 0.2859 0.7138; neighbours 3 O at 1.45 Å, 1 S at 2.11 Å
S ×4 at 0.4502 0.3904 0.6062; neighbours 2 S at 2.02–2.11 Å
S ×4 at 0.7300 0.2734 0.9864; neighbours 3 O at 1.45 Å, 1 S at 2.11 Å
O ×4 at 0.5011 0.2612 0.9352; neighbours 1 S at 1.45 Å, 1 Ba at 2.65 Å
O ×4 at 0.3216 0.2717 0.7370; neighbours 1 S at 1.45 Å, 1 Ba at 2.68 Å
O ×4 at 0.7167 0.3824 0.7638; neighbours 1 S at 1.45 Å, 1 Ba at 2.68 Å
O ×4 at 0.9358 0.2491 0.9480; neighbours 1 S at 1.45 Å, 1 Ba at 2.69 Å
O ×4 at 0.6686 0.1494 0.7006; neighbours 1 S at 1.45 Å, 1 Ba at 2.65 Å
O ×4 at 0.7488 0.0962 0.5332; neighbours 1 S at 1.45 Å, 1 Ba at 2.63 Å
Volume 224.2 Å³ per formula unit, formation energy -1.010 eV/atom

### CsAg2I3
Space group Pnma (No. 62), 24 atoms in the conventional cell
Cell: a = 13.809 Å, b = 6.031 Å, c = 11.075 Å
Cs ×4 at 0.6987 0.2500 0.9930; neighbours 8 I at 3.85–4.03 Å
Ag ×8 at 0.4992 0.5002 0.3290; neighbours 4 I at 2.79–2.93 Å
I ×4 at 0.3680 0.2500 0.8029; neighbours 2 Ag at 2.79 Å, 3 Cs at 3.88–4.03 Å
I ×4 at 0.3582 0.2500 0.2104; neighbours 2 Ag at 2.79 Å, 3 Cs at 3.85–3.95 Å
I ×4 at 0.6182 0.2500 0.4982; neighbours 4 Ag at 2.91 Å, 2 Cs at 3.94 Å
Volume 230.6 Å³ per formula unit, formation energy -0.829 eV/atom

### AgZnPO4
Space group P2_1 (No. 4), 28 atoms in the conventional cell
Cell: a = 4.999 Å, b = 8.278 Å, c = 8.894 Å, β = 90.40 °
Zn ×2 at 0.5579 0.7104 0.6687; neighbours 4 O at 1.93–1.95 Å
Zn ×2 at 0.9750 0.7018 0.1713; neighbours 4 O at 1.94–1.96 Å
Ag ×2 at 0.5419 0.0117 0.9982; neighbours 4 O at 2.33–2.49 Å
Ag ×2 at 0.9562 0.0195 0.5033; neighbours 4 O at 2.33–2.54 Å
P ×2 at 0.5261 0.3251 0.6650; neighbours 4 O at 1.54 Å
P ×2 at 0.9344 0.3111 0.1639; neighbours 4 O at 1.53 Å
O ×2 at 0.3429 0.3322 0.8032; neighbours 1 P at 1.54 Å, 1 Zn at 1.94 Å, 1 Ag at 2.38 Å
O ×2 at 0.2407 0.3122 0.1717; neighbours 1 P at 1.53 Å, 1 Zn at 1.93 Å, 1 Ag at 2.49 Å
O ×2 at 0.8395 0.2281 0.0181; neighbours 1 P at 1.54 Å, 1 Zn at 1.94 Å, 1 Ag at 2.33 Å
O ×2 at 0.3461 0.2957 0.5268; neighbours 1 P at 1.54 Å, 1 Zn at 1.94 Å, 1 Ag at 2.40 Å
O ×2 at 0.8228 0.2219 0.3010; neighbours 1 P at 1.53 Å, 1 Zn at 1.93 Å, 1 Ag at 2.54 Å
O ×2 at 0.7370 0.1904 0.6792; neighbours 1 P at 1.54 Å, 1 Zn at 1.96 Å, 1 Ag at 2.38 Å
O ×2 at 0.6759 0.4866 0.6526; neighbours 1 P at 1.54 Å, 1 Zn at 1.95 Å, 1 Ag at 2.33 Å
O ×2 at 0.8253 0.4848 0.1632; neighbours 1 P at 1.54 Å, 1 Zn at 1.95 Å, 1 Ag at 2.33 Å
Volume 92.0 Å³ per formula unit, formation energy -1.937 eV/atom

### Sr3BiSb
Space group P3m1 (No. 156), 5 atoms in the conventional cell
Cell: a = 5.561 Å, c = 7.171 Å
Sr ×1 at 0.0000 0.0000 0.6141; neighbours 3 Sb at 3.29 Å, 2 Bi at 3.41–3.76 Å, 6 Sr at 3.91–4.15 Å
Sr ×1 at 0.6667 0.3333 0.9810; neighbours 3 Bi at 3.30 Å, 2 Sb at 3.36–3.81 Å, 6 Sr at 3.96–4.15 Å
Sr ×1 at 0.3333 0.6667 0.3035; neighbours 3 Sb at 3.54 Å, 3 Bi at 3.56 Å, 6 Sr at 3.91–3.96 Å
Bi ×1 at 0.0000 0.0000 0.0891; neighbours 8 Sr at 3.30–3.76 Å
Sb ×1 at 0.6667 0.3333 0.5123; neighbours 8 Sr at 3.29–3.81 Å
Volume 192.1 Å³ per formula unit, formation energy -1.113 eV/atom